# Lowest-energy products of mixtures of solids, 0 K (computed, machine-learned potential)

Yb2O3 + La2O3: no products of lower energy found

SnCl4 + AsCl5: no products of lower energy found

Pr2O3 + 2 Pm → 2 Pr + Pm2O3
Formation energies (kcal/mol): Pr2O3 -429.7; Pm 0.0; Pr 0.0; Pm2O3 -438.4.
ΔE = 2×(0.0) + 1×(-438.4) − 1×(-429.7) − 2×(0.0) ≈ -9 ± 3 kcal/mol

CuF2 + AsF5 → CuAsF7
Formation energies (kcal/mol): CuF2 -129; AsF5 -305; CuAsF7 -442.
ΔE = 1×(-442) − 1×(-129) − 1×(-305) = -8 ± 1.5 kcal/mol